Reactions of solids, 0 K (calculated)

Be3N2 + 2 NdCl3 → 3 BeCl2 + 2 NdN   135 ± 10 kcal/mol
K2Te + CaCl2 → 2 KCl + CaTe   -23 ± 4 kcal/mol


La2Se3 + Gd2O3 = La2O3 + Gd2Se3   27 ± 7 kcal/mol
3 SrF2 + Lu2Te3 = 3 SrTe + 2 LuF3   -19 ± 10 kcal/mol
2 CsBr + BeS = Cs2S + BeBr2   82 ± 3 kcal/mol
12 KCl + Hf3N4 = 4 K3N + 3 HfCl4   996 ± 20 kcal/mol
3 Na2Te + 2 NdI3 = 6 NaI + Nd2Te3   -100 ± 12 kcal/mol
CaTe + SrS = CaS + SrTe   -5 ± 3 kcal/mol


3 Na2O + Mg3N2 ⟶ 2 Na3N + 3 MgO   0.27 ± 0.5 eV
4 ScI3 + 3 ZrS2 ⟶ 2 Sc2S3 + 3 ZrI4   -1.18 ± 0.6 eV
ZrSe2 + HfO2 ⟶ ZrO2 + HfSe2   0.19 ± 0.18 eV
2 LiCl + Ag2Te ⟶ Li2Te + 2 AgCl   2.59 ± 0.2 eV
3 BaS + Nd2Se3 ⟶ 3 BaSe + Nd2S3   -0.73 ± 0.3 eV
BeF2 + BaSe ⟶ BeSe + BaF2   0.83 ± 0.15 eV
2 GaI3 + Y2Se3 ⟶ Ga2Se3 + 2 YI3   -1.16 ± 0.4 eV
3 KF + NdN ⟶ K3N + NdF3   5.14 ± 0.3 eV
GaCl3 + ScI3 ⟶ GaI3 + ScCl3   -1.58 ± 0.06 eV
2 ScCl3 + Gd2S3 ⟶ Sc2S3 + 2 GdCl3   -0.44 ± 0.3 eV


3 ZnF2 + Y2O3 -> 3 ZnO + 2 YF3   −284 ± 20 kJ/mol
3 K2S + 2 AlBr3 -> 6 KBr + Al2S3   −877 ± 40 kJ/mol
CaTe + ZnI2 -> CaI2 + ZnTe   −72 ± 14 kJ/mol
2 AlCl3 + Sc2Se3 -> Al2Se3 + 2 ScCl3   −39 ± 40 kJ/mol


3 Na2Se + 2 NdCl3 → 6 NaCl + Nd2Se3   -3.77 ± 0.5 eV
2 NaF + CaO → Na2O + CaF2   1.46 ± 0.1 eV
BeCl2 + BaF2 → BeF2 + BaCl2   -1.92 ± 0.04 eV


6 NaF + La2Se3 -> 3 Na2Se + 2 LaF3   4 ± 12 kcal/mol
3 MgSe + Y2S3 -> 3 MgS + Y2Se3   -3 ± 8 kcal/mol